# Relaxed crystal structures (calculated, machine-learned potential, ±0.03 eV per atom)

Mg6CoYO8
Space group P4/mmm (No. 123), 16 atoms in the conventional cell
Cell: a = 4.313 Å, c = 8.659 Å
Y ×1 at 0.5000 0.5000 0.0000; neighbours 6 O at 2.16–2.26 Å
Mg ×1 at 0.5000 0.5000 0.5000; neighbours 6 O at 2.07–2.16 Å
Mg ×1 at 0.0000 0.0000 0.5000; neighbours 6 O at 2.04–2.16 Å
Mg ×4 at 0.5000 0.0000 0.2603; neighbours 6 O at 2.08–2.25 Å
Co ×1 at 0.0000 0.0000 0.0000; neighbours 6 O at 2.16–2.29 Å
O ×2 at 0.5000 0.5000 0.2614; neighbours 5 Mg at 2.07–2.16 Å, 1 Y at 2.26 Å
O ×2 at 0.0000 0.0000 0.2648; neighbours 5 Mg at 2.04–2.16 Å, 1 Co at 2.29 Å
O ×2 at 0.5000 0.0000 0.0000; neighbours 2 Y at 2.16 Å, 2 Co at 2.16 Å, 2 Mg at 2.25 Å
O ×2 at 0.5000 0.0000 0.5000; neighbours 6 Mg at 2.08–2.16 Å
Volume 161.1 Å³ per formula unit, formation energy -45.79 eV per formula unit
Same arrangement of atoms: Mg6CuMnO8, Mg6CrFeO8, Mg6ZnHfO8, LiMg6GaO8

Li3Co3FeO8
Space group R-3m (No. 166), 45 atoms in the conventional cell
Cell: a = 5.583 Å, c = 14.143 Å
Li ×9 at 0.0000 0.5000 0.5000; neighbours 6 O at 2.09 Å
Fe ×3 at 0.3333 0.6667 0.6667; neighbours 6 O at 1.87 Å
Co ×9 at 0.1667 0.3333 0.3333; neighbours 6 O at 1.91 Å
O ×18 at 0.1698 0.8302 0.5955; neighbours 1 Fe at 1.87 Å, 2 Co at 1.91 Å, 2 Li at 2.09 Å
O ×6 at 0.6667 0.3333 0.5944; neighbours 3 Co at 1.91 Å, 3 Li at 2.09 Å
Volume 127.3 Å³ per formula unit, formation energy -24.78 eV per formula unit
Same arrangement of atoms: Li3Cr3TiO8, Li3Cu3MnO8, Li3CuCr3O8, Li3Co3CrO8

---

# Relaxed crystal structure (±0.7 kcal/mol per atom)

Mg6CuBiO8
Space group Cm (No. 8), 32 atoms in the conventional cell
Cell: a = 21.124 Å, b = 4.125 Å, c = 4.124 Å, β = 90.46 °
Mg ×2 at 0.0535 0.0000 0.0022
Mg ×2 at 0.0525 0.5000 0.5021
Mg ×2 at 0.9518 0.5000 0.9981
Mg ×2 at 0.1532 0.5000 0.0060
Mg ×2 at 0.9517 0.0000 0.4981
Mg ×2 at 0.1514 0.0000 0.5063
Cu ×2 at 0.8546 0.0000 0.9939
Bi ×2 at 0.3043 0.0000 0.4920
O ×2 at 0.9559 0.0000 0.9982
O ×2 at 0.1570 0.0000 0.0063
O ×2 at 0.9539 0.5000 0.4982
O ×2 at 0.1572 0.5000 0.5062
O ×2 at 0.8467 0.5000 0.9944
O ×2 at 0.0551 0.5000 0.0022
O ×2 at 0.8467 0.0000 0.4937
O ×2 at 0.0546 0.0000 0.5022
Volume 179.7 Å³ per formula unit, formation energy -897 kcal/mol